Solid-state reactions, energies at 0 K (computed)

UO3 + Rh2O3 -> Rh2UO6   -8 ± 3 kcal/mol
BaCl2 + LaCl3 -> BaLaCl5   5 ± 1.2 kcal/mol
2 BaTe + ZnTe -> Ba2ZnTe3   2 ± 4 kcal/mol
V2O5 + 2 HgO -> Hg2V2O7   -12 ± 4 kcal/mol
PbCl2 + 3 TlCl -> Tl3PbCl5   -3 ± 1.5 kcal/mol
3 AlBr3 + PrBr3 -> PrAl3Br12   -4 ± 3 kcal/mol
FeS + 3 CdS -> Cd3FeS4   2 ± 4 kcal/mol
BaO + 2 Bi2O3 -> BaBi4O7   2 ± 5 kcal/mol

Relaxed crystal structure (±0.04 eV/atom)

### U12O19
Space group P3m1 (No. 156), 31 atoms in the conventional cell
Cell: a = 3.839 Å, c = 37.838 Å
U ×1; neighbours 7 O at 2.33–2.42 Å
U ×1; neighbours 5 O at 2.25–2.30 Å
U ×1; neighbours 8 O at 2.36–2.54 Å
U ×1; neighbours 5 O at 2.25–2.30 Å
U ×1; neighbours 7 O at 2.33–2.42 Å
U ×1; neighbours 5 O at 2.25–2.30 Å
U ×1; neighbours 7 O at 2.33–2.42 Å
U ×1; neighbours 8 O at 2.36–2.54 Å
U ×1; neighbours 5 O at 2.24–2.30 Å
U ×1; neighbours 7 O at 2.34–2.48 Å
U ×1; neighbours 7 O at 2.34–2.42 Å
U ×1; neighbours 5 O at 2.24–2.32 Å
O ×1; neighbours 4 U at 2.25–2.42 Å
O ×1; neighbours 4 U at 2.29–2.54 Å
O ×1; neighbours 4 U at 2.30–2.36 Å
O ×1; neighbours 4 U at 2.30–2.36 Å
O ×1; neighbours 4 U at 2.33 Å
O ×1; neighbours 4 U at 2.29–2.54 Å
O ×1; neighbours 4 U at 2.25–2.42 Å
O ×1; neighbours 4 U at 2.25–2.42 Å
O ×1; neighbours 4 U at 2.29–2.54 Å
O ×1; neighbours 4 U at 2.33 Å
O ×1; neighbours 4 U at 2.30–2.36 Å
O ×1; neighbours 4 U at 2.30–2.36 Å
O ×1; neighbours 4 U at 2.29–2.53 Å
O ×1; neighbours 4 U at 2.32–2.34 Å
O ×1; neighbours 4 U at 2.24–2.42 Å
O ×1; neighbours 4 U at 2.30–2.48 Å
O ×1; neighbours 4 U at 2.33 Å
O ×1; neighbours 4 U at 2.24–2.42 Å
O ×1; neighbours 4 U at 2.34 Å
Volume 483.0 Å³ per formula unit, formation energy -3.333 eV/atom

Mixtures of solids and their lowest-energy products at 0 K

6 UO3 + Ir ⟶ IrO2 + 2 U3O8   -0.63 ± 0.5 eV
La2Se3 + Mn: no products of lower energy found
CrBr3 + CaBr2: no products of lower energy found
ZnO + Au2O3: no products of lower energy found

Solid-state reactions, energies at 0 K

3 UO3 + CuO = CuU3O10
Formation energies (eV): UO3 -12.8786; CuO -1.6092; CuU3O10 -40.6010.
ΔE = 1×(-40.6010) − 3×(-12.8786) − 1×(-1.6092) ≈ -0.36 ± 0.2 eV

3 UO3 + H2O = U3H2O10
Formation energies (eV): UO3 -12.879; H2O -3.349; U3H2O10 -42.114.
ΔE = 1×(-42.114) − 3×(-12.879) − 1×(-3.349) ≈ -0.13 ± 0.5 eV

P2O5 + 2 TeO2 = P2Te2O9
Formation energies (eV): P2O5 -15.77; TeO2 -3.37; P2Te2O9 -23.87.
ΔE = 1×(-23.87) − 1×(-15.77) − 2×(-3.37) = -1.36 ± 0.4 eV

5 K2O + 3 As2O5 = 2 K5As3O10
Formation energies (eV): K2O -3.628; As2O5 -9.459; K5As3O10 -34.398.
ΔE = 2×(-34.398) − 5×(-3.628) − 3×(-9.459) ≈ -22.28 ± 0.6 eV

5 Sb2O5 + 3 Cs2O = 2 Cs3Sb5O14
Formation energies (eV): Sb2O5 -10.552; Cs2O -3.516; Cs3Sb5O14 -39.294.
ΔE = 2×(-39.294) − 5×(-10.552) − 3×(-3.516) ≈ -15.28 ± 0.7 eV

2 RbBr + SmBr3 = Rb2SmBr5
Formation energies (eV): RbBr -4.027; SmBr3 -8.588; Rb2SmBr5 -17.134.
ΔE = 1×(-17.134) − 2×(-4.027) − 1×(-8.588) ≈ -0.49 ± 0.06 eV